## Crystal structures of AgRhO2 (calculated, ±0.6 kcal/mol)

a) P6_3/mmc, 50.0 Å³ per formula unit, energy above the lowest 0.0 kcal/mol; a = 3.059 Å, c = 12.331 Å
   Ag (0.333, 0.667, 0.250): 2 O at 2.08 Å
   Rh (0.000, 0.000, 0.500): 6 O at 2.03 Å
   O (0.333, 0.667, 0.082): 3 Rh at 2.03 Å, 1 Ag at 2.08 Å
b) R-3m, 50.0 Å³ per formula unit, energy above the lowest 0.0 kcal/mol; a = 3.059 Å, c = 18.495 Å
   Ag (0.333, 0.667, 0.667): 2 O at 2.08 Å
   Rh (0.667, 0.333, 0.833): 6 O at 2.03 Å
   O (0.000, 0.000, 0.888): 3 Rh at 2.03 Å, 1 Ag at 2.08 Å

---

## Crystal structures of AgScO2

1) R-3m, 54.7 Å³ per formula unit, energy above the lowest 0.0 kcal/mol; a = 3.201 Å, c = 18.487 Å
   Sc (0.667, 0.333, 0.833): 6 O at 2.11 Å
   Ag (0.333, 0.667, 0.667): 2 O at 2.06 Å
   O (0.333, 0.667, 0.778): 1 Ag at 2.06 Å, 3 Sc at 2.11 Å

2) R3m, 52.0 Å³ per formula unit, energy above the lowest 9.1 kcal/mol; a = 3.152 Å, c = 18.135 Å
   Sc (0.667, 0.333, 0.335): 6 O at 2.08–2.14 Å
   Ag (0.333, 0.667, 0.509): 4 O at 2.14–2.54 Å
   O (0.333, 0.667, 0.391): 3 Sc at 2.08 Å, 1 Ag at 2.14 Å
   O (0.667, 0.333, 0.606): 3 Sc at 2.14 Å, 3 Ag at 2.54 Å

3) P6_3/mmc, 54.7 Å³ per formula unit, energy above the lowest 0.0 kcal/mol; a = 3.200 Å, c = 12.325 Å
   Sc (0.000, 0.000, 0.000): 6 O at 2.11 Å
   Ag (0.667, 0.333, 0.750): 2 O at 2.06 Å
   O (0.333, 0.667, 0.417): 1 Ag at 2.06 Å, 3 Sc at 2.11 Å

---

## Crystal structures of AgSi2N3 (±7 meV/atom)

1) C2, 58.2 Å³ per formula unit, relative energy 223 meV/atom
   Si: 5 N at 1.76–1.99 Å
   Ag: 2 N at 2.14 Å
   N: 3 to 4 Si at 1.76–1.99 Å, 0 to 1 Ag at 2.14 Å
2) Cmc2_1, 63.6 Å³ per formula unit, relative energy 0 meV/atom
   Si: 4 N at 1.69–1.77 Å
   Ag: 5 N at 2.31–2.82 Å
   N: 2 to 3 Si at 1.69–1.77 Å, 1 to 3 Ag at 2.31–2.82 Å

---

## Crystal structures of AgSmO2

A) P6_3/mmc, 69.7 Å³ per formula unit, energy above the lowest 0 meV/atom; a = 3.620 Å, c = 12.290 Å
   Sm (0.000, 0.000, 0.000): 6 O at 2.33 Å
   Ag (0.333, 0.667, 0.250): 2 O at 2.04 Å
   O (0.333, 0.667, 0.084): 1 Ag at 2.04 Å, 3 Sm at 2.33 Å
B) R-3m, 69.7 Å³ per formula unit, energy above the lowest 0 meV/atom; a = 3.620 Å, c = 18.438 Å
   Sm (0.333, 0.667, 0.167): 6 O at 2.33 Å
   Ag (0.000, 0.000, 0.000): 2 O at 2.04 Å
   O (0.000, 0.000, 0.111): 1 Ag at 2.04 Å, 3 Sm at 2.33 Å